## Relaxed crystal structures (computed, ±5 kJ/mol per atom)

### Ni2O5
Space group C2/c (No. 15), 28 atoms in the conventional cell
Cell: a = 10.783 Å, b = 4.463 Å, c = 5.218 Å, β = 100.56 °
Ni ×8 at 0.1402 0.7627 0.8034; neighbours 6 O at 1.79–1.98 Å
O ×8 at 0.2824 0.5208 0.9057; neighbours 3 Ni at 1.86–1.88 Å
O ×4 at 0.0000 0.0134 0.2500; neighbours 2 Ni at 1.79 Å
O ×8 at 0.4397 0.0419 0.0125; neighbours 1 O at 1.38 Å, 2 Ni at 1.95–1.98 Å
Volume 61.7 Å³ per formula unit, formation energy -305 kJ/mol

---

### H5NSeO3
Space group P-1 (No. 2), 20 atoms in the conventional cell
Cell: a = 5.009 Å, b = 5.823 Å, c = 6.858 Å, α = 69.60 °, β = 72.86 °, γ = 89.71 °
H ×2 at 0.8206 0.9540 0.7320; neighbours 1 N at 1.03 Å
H ×2 at 0.6324 0.6846 0.7950; neighbours 1 N at 1.03 Å
H ×2 at 0.7217 0.8867 0.5430; neighbours 1 N at 1.03 Å
H ×2 at 0.4803 0.9511 0.7424; neighbours 1 N at 1.03 Å
H ×2 at 0.7431 0.4104 0.5403; neighbours 1 O at 0.99 Å
Se ×2 at 0.9444 0.6691 0.1738; neighbours 3 O at 1.67–1.77 Å
N ×2 at 0.6618 0.8700 0.7050; neighbours 4 H at 1.03 Å
O ×2 at 0.8481 0.8993 0.2629; neighbours 1 Se at 1.67 Å
O ×2 at 0.7570 0.4019 0.3955; neighbours 1 H at 0.99 Å, 1 Se at 1.77 Å
O ×2 at 0.2698 0.6408 0.1885; neighbours 1 Se at 1.67 Å
Volume 89.0 Å³ per formula unit, formation energy -743 kJ/mol

---

### CaAl2Si6O20
Space group Pc (No. 7), 58 atoms in the conventional cell
Cell: a = 6.682 Å, b = 13.926 Å, c = 9.994 Å, β = 111.52 °
Ca ×2 at 0.0766 0.7094 0.9401; neighbours 7 O at 2.32–2.69 Å
Al ×2 at 0.0201 0.5049 0.5231; neighbours 4 O at 1.71–1.77 Å
Al ×2 at 0.4008 0.8559 0.1587; neighbours 4 O at 1.70–1.80 Å
Si ×2 at 0.3586 0.6525 0.4973; neighbours 4 O at 1.58–1.63 Å
Si ×2 at 0.7304 0.5420 0.7119; neighbours 4 O at 1.59–1.62 Å
Si ×2 at 0.4338 0.6290 0.2099; neighbours 4 O at 1.60 Å
Si ×2 at 0.0342 0.9701 0.9444; neighbours 4 O at 1.60–1.63 Å
Si ×2 at 0.3641 0.8708 0.4706; neighbours 4 O at 1.58–1.62 Å
Si ×2 at 0.7474 0.0062 0.1250; neighbours 4 O at 1.58–1.62 Å
O ×2 at 0.1456 0.5918 0.4616; neighbours 1 Si at 1.58 Å, 1 Al at 1.71 Å
O ×2 at 0.8894 0.5509 0.6270; neighbours 1 Si at 1.59 Å, 1 Al at 1.71 Å
O ×2 at 0.2019 0.5861 0.1115; neighbours 1 Si at 1.61 Å, 1 Al at 1.75 Å, 1 Ca at 2.35 Å
O ×2 at 0.5394 0.6209 0.6511; neighbours 2 Si at 1.62 Å
O ×2 at 0.4636 0.6384 0.3762; neighbours 2 Si at 1.60 Å
O ×2 at 0.6276 0.5645 0.1988; neighbours 2 Si at 1.61 Å
O ×2 at 0.8626 0.5696 0.8790; neighbours 1 Si at 1.62 Å, 1 Al at 1.77 Å, 1 Ca at 2.36 Å
O ×2 at 0.3117 0.7645 0.5140; neighbours 2 Si at 1.61 Å
O ×2 at 0.4259 0.7322 0.1350; neighbours 1 Si at 1.61 Å, 1 Al at 1.76 Å, 1 Ca at 2.45 Å
O ×2 at 0.1999 0.9427 0.5057; neighbours 2 Si at 1.61 Å
O ×2 at 0.8393 0.9820 0.0002; neighbours 2 Si at 1.60 Å
O ×2 at 0.1589 0.8691 0.0025; neighbours 1 Si at 1.63 Å, 1 Al at 1.80 Å, 1 Ca at 2.32 Å
O ×2 at 0.6047 0.8969 0.5798; neighbours 2 Si at 1.62 Å
O ×2 at 0.3415 0.8781 0.3078; neighbours 1 Si at 1.58 Å, 1 Al at 1.70 Å
O ×2 at 0.6119 0.9171 0.1429; neighbours 1 Si at 1.58 Å, 1 Al at 1.70 Å
O ×2 at 0.9454 0.9667 0.7716; neighbours 2 Si at 1.61 Å
O ×2 at 0.9364 0.7402 0.6608; neighbours 1 Ca at 2.63 Å
O ×2 at 0.6892 0.7916 0.8626; neighbours 1 O at 1.26 Å, 1 Ca at 2.67 Å
O ×2 at 0.4917 0.7832 0.8383; neighbours 2 O at 1.26 Å
O ×2 at 0.4292 0.7035 0.8703; neighbours 1 O at 1.27 Å, 1 Ca at 2.69 Å
Volume 432.6 Å³ per formula unit, formation energy -7466 kJ/mol

---

### CaPb2Al2H4O4F6
Space group P1 (No. 1), 19 atoms in the conventional cell
Cell: a = 4.960 Å, b = 7.563 Å, c = 7.933 Å, α = 62.39 °, β = 77.21 °, γ = 84.89 °
Ca ×1 at 0.6465 0.3799 0.0885; neighbours 6 F at 2.22–2.84 Å, 1 O at 2.48 Å
Al ×1 at 0.1238 0.5022 0.3146; neighbours 3 F at 1.80–1.84 Å, 3 O at 1.85–1.93 Å
Al ×1 at 0.8098 0.4889 0.6723; neighbours 3 F at 1.78–1.82 Å, 3 O at 1.87–1.95 Å
H ×1 at 0.6654 0.3301 0.4904; neighbours 1 O at 0.96 Å
H ×1 at 0.3204 0.6159 0.5208; neighbours 1 O at 0.99 Å
H ×1 at 0.7519 0.7383 0.1695; neighbours 1 O at 0.97 Å
H ×1 at 0.1467 0.3391 0.8674; neighbours 1 O at 0.97 Å
Pb ×1 at 0.0551 0.9625 0.3008; neighbours 2 O at 2.46 Å, 2 F at 2.89–2.95 Å
Pb ×1 at 0.2790 0.9870 0.8966; neighbours 2 O at 2.45–2.48 Å, 2 F at 2.63–2.96 Å
O ×1 at 0.8314 0.3636 0.5145; neighbours 1 H at 0.96 Å, 2 Al at 1.85–1.87 Å
O ×1 at 0.1442 0.6052 0.4873; neighbours 1 H at 0.99 Å, 2 Al at 1.89–1.91 Å, 1 Pb at 2.46 Å
O ×1 at 0.9460 0.7461 0.1675; neighbours 1 H at 0.97 Å, 1 Al at 1.93 Å, 2 Pb at 2.45–2.47 Å
O ×1 at 0.9821 0.2764 0.8700; neighbours 1 H at 0.97 Å, 1 Al at 1.95 Å, 1 Ca at 2.48 Å, 1 Pb at 2.48 Å
F ×1 at 0.4357 0.6344 0.1369; neighbours 1 Al at 1.84 Å, 1 Ca at 2.26 Å, 1 Pb at 2.63 Å
F ×1 at 0.4952 0.3652 0.8440; neighbours 1 Al at 1.82 Å, 1 Ca at 2.28 Å, 1 Pb at 2.96 Å
F ×1 at 0.3740 0.3019 0.3970; neighbours 1 Al at 1.84 Å, 1 Ca at 2.35 Å
F ×1 at 0.6030 0.6792 0.5288; neighbours 1 Al at 1.78 Å, 1 Pb at 2.89 Å
F ×1 at 0.0600 0.3983 0.1631; neighbours 1 Al at 1.80 Å, 2 Ca at 2.29–2.84 Å, 1 Pb at 2.95 Å
F ×1 at 0.8298 0.6271 0.8017; neighbours 1 Al at 1.79 Å, 1 Ca at 2.22 Å
Volume 257.1 Å³ per formula unit, formation energy -4386 kJ/mol

---

### RbSrMg14
Space group P-6m2 (No. 187), 16 atoms in the conventional cell
Cell: a = 6.838 Å, c = 10.607 Å
Rb ×1 at 0.6667 0.3333 0.0000; neighbours 12 Mg at 3.42 Å
Sr ×1 at 0.6667 0.3333 0.5000; neighbours 12 Mg at 3.37–3.42 Å
Mg ×3 at 0.6764 0.8382 0.0000; neighbours 10 Mg at 3.27–3.52 Å, 2 Rb at 3.42 Å
Mg ×3 at 0.6771 0.8385 0.5000; neighbours 8 Mg at 3.22–3.34 Å, 2 Sr at 3.42 Å
Mg ×6 at 0.8461 0.1539 0.2532; neighbours 8 Mg at 3.16–3.42 Å, 1 Sr at 3.37 Å, 1 Rb at 3.42 Å
Mg ×2 at 0.3333 0.6667 0.2503; neighbours 12 Mg at 3.34–3.42 Å
Volume 429.6 Å³ per formula unit, formation energy 224 kJ/mol

---

### MgYbHg2
Space group Fm-3m (No. 225), 16 atoms in the conventional cell
Cell: a = 7.102 Å
Yb ×4 at 0.5000 0.0000 0.0000; neighbours 8 Hg at 3.08 Å, 6 Mg at 3.55 Å
Mg ×4 at 0.0000 0.0000 0.0000; neighbours 8 Hg at 3.08 Å, 6 Yb at 3.55 Å
Hg ×8 at 0.7500 0.7500 0.7500; neighbours 4 Mg at 3.08 Å, 4 Yb at 3.08 Å
Volume 89.5 Å³ per formula unit, formation energy -198 kJ/mol
Same arrangement of atoms: Li2EuIn, Li2YbPb, Li2YbIn, Be2RuCu